# Relaxed crystal structures (calculated, machine-learned potential, ±5 kJ/mol per atom)

RbH4CN3
Space group Pnma (No. 62), 36 atoms in the conventional cell
Cell: a = 6.905 Å, b = 6.992 Å, c = 7.436 Å
Rb ×4 at 0.0264 0.7500 0.9244; neighbours 11 N at 2.99–3.48 Å
H ×8 at 0.4558 0.6274 0.9424; neighbours 1 N at 1.02 Å
H ×8 at 0.7983 0.5936 0.2853; neighbours 1 N at 1.02 Å
C ×4 at 0.3538 0.2500 0.8738; neighbours 3 N at 1.34–1.38 Å
N ×4 at 0.5257 0.7500 0.9778; neighbours 2 H at 1.02 Å, 1 C at 1.38 Å, 3 Rb at 2.99–3.48 Å
N ×8 at 0.3000 0.0770 0.8156; neighbours 1 H at 1.02 Å, 1 C at 1.34 Å, 4 Rb at 3.07–3.37 Å
Volume 89.7 Å³ per formula unit, formation energy -264 kJ/mol

ZnCrFeO4
Space group Imma (No. 74), 28 atoms in the conventional cell
Cell: a = 5.900 Å, b = 5.913 Å, c = 8.357 Å
Zn ×4 at 0.5000 0.2500 0.8761; neighbours 4 O at 1.96 Å
Cr ×4 at 0.2500 0.2500 0.2500; neighbours 6 O at 1.99 Å
Fe ×4 at 0.5000 0.5000 0.5000; neighbours 6 O at 2.01 Å
O ×8 at 0.5000 0.0240 0.2591; neighbours 1 Zn at 1.98 Å, 2 Cr at 1.99 Å, 1 Fe at 2.02 Å
O ×8 at 0.7298 0.2500 0.4872; neighbours 1 Zn at 1.96 Å, 1 Cr at 1.99 Å, 2 Fe at 2.01 Å
Volume 72.9 Å³ per formula unit, formation energy -1367 kJ/mol

MgO
Space group Cm (No. 8), 48 atoms in the conventional cell
Cell: a = 25.151 Å, b = 3.427 Å, c = 7.460 Å, β = 94.51 °
Mg ×2 at 0.0312 0.0000 0.1526; neighbours 4 O at 1.93–2.03 Å
Mg ×2 at 0.3133 0.0000 0.0753; neighbours 4 O at 1.94–2.05 Å
Mg ×2 at 0.1481 0.0000 0.5350; neighbours 4 O at 1.95–1.99 Å
Mg ×2 at 0.2860 0.0000 0.6299; neighbours 4 O at 1.93–2.00 Å
Mg ×2 at 0.4487 0.0000 0.4422; neighbours 5 O at 2.01–2.15 Å
Mg ×2 at 0.4883 0.5000 0.7382; neighbours 5 O at 1.99–2.14 Å
Mg ×2 at 0.3727 0.5000 0.7522; neighbours 5 O at 2.02–2.14 Å
Mg ×2 at 0.0781 0.5000 0.8183; neighbours 4 O at 1.93–2.09 Å
Mg ×2 at 0.2435 0.5000 0.3606; neighbours 4 O at 1.93–2.06 Å
Mg ×2 at 0.0632 0.5000 0.4412; neighbours 5 O at 1.94–2.19 Å
Mg ×2 at 0.3586 0.5000 0.3509; neighbours 5 O at 1.98–2.16 Å
Mg ×2 at 0.4320 0.0000 0.0551; neighbours 4 O at 1.96–2.02 Å
O ×2 at 0.4967 0.0000 0.2329; neighbours 5 Mg at 2.02–2.19 Å
O ×2 at 0.2206 0.0000 0.4585; neighbours 4 Mg at 1.95–2.00 Å
O ×2 at 0.3813 0.0000 0.2453; neighbours 5 Mg at 1.98–2.15 Å
O ×2 at 0.0863 0.0000 0.3522; neighbours 4 Mg at 1.94–1.99 Å
O ×2 at 0.0564 0.0000 0.9150; neighbours 4 Mg at 1.93–2.08 Å
O ×2 at 0.3391 0.0000 0.8376; neighbours 4 Mg at 1.94–2.04 Å
O ×2 at 0.2887 0.5000 0.1629; neighbours 4 Mg at 1.93–2.16 Å
O ×2 at 0.4215 0.5000 0.5427; neighbours 5 Mg at 2.01–2.14 Å
O ×2 at 0.1287 0.5000 0.6379; neighbours 4 Mg at 1.93–2.12 Å
O ×2 at 0.4377 0.5000 0.9303; neighbours 4 Mg at 1.96–2.02 Å
O ×2 at 0.3091 0.5000 0.5440; neighbours 5 Mg at 1.93–2.14 Å
O ×2 at 0.0117 0.5000 0.6317; neighbours 5 Mg at 2.00–2.09 Å
Volume 26.7 Å³ per formula unit, formation energy -563 kJ/mol